# Crystal structure (calculated, from a machine-learned potential, ±0.03 eV per atom)

Hg3TeO6
Space group Ia-3 (No. 206), 160 atoms in the conventional cell
Cell: a = 13.368 Å
Hg ×48; neighbours 5 O at 2.05–2.74 Å
Te ×8; neighbours 6 O at 1.93 Å
Te ×8; neighbours 6 O at 1.93 Å
O ×48; neighbours 1 Te at 1.93 Å, 2 Hg at 2.05–2.61 Å
O ×48; neighbours 1 Te at 1.93 Å, 3 Hg at 2.05–2.74 Å
Volume 149.3 Å³ per formula unit, formation energy -7.78 eV per formula unit